Relaxed crystal structure (computed, ±0.7 kcal/mol per atom)

MgTiGe2O6
Space group P2_1/c (No. 14), 40 atoms in the conventional cell
Cell: a = 11.599 Å, b = 8.385 Å, c = 5.279 Å, β = 98.44 °
Mg ×4 at 0.7605 0.4553 0.3436; neighbours 5 O at 1.99–2.29 Å
Ti ×4 at 0.7787 0.6563 0.8531; neighbours 6 O at 1.79–2.16 Å
Ge ×4 at 0.5823 0.3519 0.8044; neighbours 3 O at 1.89–1.94 Å
Ge ×4 at 0.9696 0.3493 0.7516; neighbours 4 O at 1.70–1.78 Å
O ×4 at 0.9068 0.2946 0.4354; neighbours 2 Ge at 1.77 Å, 1 Mg at 2.17 Å
O ×4 at 0.6616 0.3116 0.5218; neighbours 2 Ge at 1.89–1.93 Å, 1 Mg at 1.99 Å
O ×4 at 0.9118 0.9654 0.2728; neighbours 1 Ge at 1.70 Å, 1 Ti at 1.95 Å
O ×4 at 0.6988 0.0029 0.4739; neighbours 1 Ti at 1.79 Å, 1 Ge at 1.94 Å, 1 Mg at 2.01 Å
O ×4 at 0.2856 0.3363 0.4853; neighbours 2 Ti at 1.83–1.94 Å, 1 Mg at 2.07 Å
O ×4 at 0.1198 0.3497 0.7720; neighbours 1 Ge at 1.73 Å, 2 Ti at 2.15 Å, 1 Mg at 2.29 Å
Volume 127.0 Å³ per formula unit, formation energy -563 kcal/mol